Crystal structure (computed, ±0.03 eV per atom)

BiSb3Te6
Space group R3m (No. 160), 30 atoms in the conventional cell
Cell: a = 4.273 Å, c = 60.730 Å
Bi ×3 at 0.3333 0.6667 0.8661
Sb ×3 at 0.0000 0.0000 0.6992
Sb ×3 at 0.3333 0.6667 0.9681
Sb ×3 at 0.0000 0.0000 0.7998
Te ×3 at 0.6667 0.3333 0.9401
Te ×3 at 0.3333 0.6667 0.7719
Te ×3 at 0.0000 0.0000 0.8955
Te ×3 at 0.6667 0.3333 0.7271
Te ×3 at 0.3333 0.6667 0.6669
Te ×3 at 0.6667 0.3333 0.8316
Volume 320.1 Å³ per formula unit, formation energy -1.29 eV per formula unit